# Crystal structures (calculated, ±0.05 eV per atom)

### Ga23N5O27
Space group P1 (No. 1), 55 atoms in the conventional cell
Cell: a = 5.819 Å, b = 5.823 Å, c = 19.259 Å, α = 81.86 °, β = 82.25 °, γ = 60.56 °
Ga ×1 at 0.3557 0.8368 0.9652; neighbours 4 O at 1.81–1.97 Å
Ga ×1 at 0.0010 0.4612 0.9928; neighbours 5 O at 1.87–2.34 Å, 1 N at 1.97 Å
Ga ×1 at 0.1107 0.6023 0.7244; neighbours 4 O at 1.81–1.91 Å
Ga ×1 at 0.3807 0.3707 0.8742; neighbours 6 O at 1.94–2.02 Å
Ga ×1 at 0.6439 0.1263 0.6235; neighbours 2 N at 1.93 Å, 4 O at 2.01–2.07 Å
Ga ×1 at 0.7718 0.2664 0.7571; neighbours 6 O at 1.87–2.12 Å
Ga ×1 at 0.8813 0.8729 0.8761; neighbours 6 O at 1.95–2.03 Å
Ga ×1 at 0.8503 0.3465 0.4723; neighbours 1 N at 1.86 Å, 3 O at 1.93–1.96 Å
Ga ×1 at 0.1262 0.1334 0.6246; neighbours 1 N at 1.94 Å, 5 O at 1.98–2.06 Å
Ga ×1 at 0.3743 0.8734 0.3705; neighbours 2 N at 1.94 Å, 4 O at 2.00–2.09 Å
Ga ×1 at 0.4048 0.9048 0.7824; neighbours 4 O at 1.83–1.91 Å
Ga ×1 at 0.5133 0.9977 0.5018; neighbours 1 N at 1.92 Å, 5 O at 2.00–2.03 Å
Ga ×1 at 0.5927 0.0937 0.2168; neighbours 4 O at 1.88–1.91 Å
Ga ×1 at 0.6418 0.6247 0.6225; neighbours 2 N at 1.92 Å, 4 O at 2.04–2.08 Å
Ga ×1 at 0.8803 0.8798 0.3732; neighbours 1 N at 1.92 Å, 5 O at 2.01–2.03 Å
Ga ×1 at 0.1170 0.6188 0.1193; neighbours 1 N at 1.91 Å, 5 O at 1.95–2.06 Å
Ga ×1 at 0.1412 0.6653 0.5346; neighbours 1 N at 1.86 Å, 3 O at 1.89 Å
Ga ×1 at 0.3799 0.3801 0.3735; neighbours 1 N at 1.91 Å, 5 O at 2.01–2.03 Å
Ga ×1 at 0.2494 0.7529 0.2527; neighbours 2 N at 1.93 Å, 4 O at 2.02–2.07 Å
Ga ×1 at 0.6190 0.6227 0.1227; neighbours 6 O at 1.93–2.02 Å
Ga ×1 at 0.8907 0.3965 0.2846; neighbours 2 N at 1.86 Å, 2 O at 1.90–1.95 Å
Ga ×1 at 0.1189 0.1285 0.1221; neighbours 1 N at 1.91 Å, 5 O at 2.00–2.03 Å
Ga ×1 at 0.6217 0.1567 0.0275; neighbours 3 O at 1.82–1.94 Å, 1 N at 1.89 Å
N ×1 at 0.8187 0.3145 0.5702; neighbours 4 Ga at 1.86–1.95 Å
N ×1 at 0.7858 0.8314 0.5663; neighbours 4 Ga at 1.86–1.93 Å
N ×1 at 0.0682 0.0374 0.3146; neighbours 4 Ga at 1.86–1.95 Å
N ×1 at 0.5336 0.5706 0.3148; neighbours 4 Ga at 1.86–1.94 Å
N ×1 at 0.2636 0.3265 0.0633; neighbours 4 Ga at 1.89–1.97 Å
O ×1 at 0.7107 0.6902 0.9412; neighbours 3 Ga at 1.82–2.00 Å
O ×1 at 0.2038 0.1860 0.9349; neighbours 3 Ga at 1.81–2.00 Å
O ×1 at 0.0740 0.5691 0.8194; neighbours 3 Ga at 1.81–1.96 Å
O ×1 at 0.1839 0.6709 0.9365; neighbours 4 Ga at 1.87–2.10 Å
O ×1 at 0.5791 0.0709 0.8125; neighbours 4 Ga at 1.89–2.07 Å
O ×1 at 0.4691 0.4329 0.6863; neighbours 4 Ga at 1.91–2.12 Å
O ×1 at 0.9380 0.9639 0.6888; neighbours 4 Ga at 1.90–2.10 Å
O ×1 at 0.6815 0.1756 0.9321; neighbours 3 Ga at 1.82–1.95 Å
O ×1 at 0.5545 0.5511 0.8114; neighbours 3 Ga at 1.83–1.99 Å
O ×1 at 0.0543 0.0505 0.8127; neighbours 3 Ga at 1.83–1.98 Å
O ×1 at 0.9427 0.4349 0.6900; neighbours 4 Ga at 1.91–2.07 Å
O ×1 at 0.3204 0.8272 0.5638; neighbours 4 Ga at 1.89–2.05 Å
O ×1 at 0.2209 0.1777 0.4353; neighbours 4 Ga at 1.96–2.07 Å
O ×1 at 0.6817 0.7140 0.4334; neighbours 4 Ga at 1.95–2.04 Å
O ×1 at 0.4375 0.9497 0.6818; neighbours 4 Ga at 1.91–2.08 Å
O ×1 at 0.3219 0.3002 0.5647; neighbours 4 Ga at 1.89–2.05 Å
O ×1 at 0.5602 0.0613 0.3158; neighbours 4 Ga at 1.88–2.03 Å
O ×1 at 0.6803 0.1811 0.4359; neighbours 4 Ga at 1.93–2.03 Å
O ×1 at 0.0638 0.5660 0.3148; neighbours 4 Ga at 1.90–2.05 Å
O ×1 at 0.9566 0.9237 0.1831; neighbours 4 Ga at 1.91–2.06 Å
O ×1 at 0.3022 0.8068 0.0684; neighbours 4 Ga at 1.97–2.00 Å
O ×1 at 0.1874 0.6849 0.4350; neighbours 4 Ga at 1.90–2.09 Å
O ×1 at 0.4198 0.4581 0.1845; neighbours 4 Ga at 1.90–2.07 Å
O ×1 at 0.4246 0.9273 0.1841; neighbours 4 Ga at 1.89–2.02 Å
O ×1 at 0.7986 0.3168 0.0647; neighbours 4 Ga at 1.94–2.05 Å
O ×1 at 0.7981 0.8012 0.0683; neighbours 4 Ga at 1.90–2.34 Å
O ×1 at 0.9231 0.4401 0.1821; neighbours 4 Ga at 1.95–2.06 Å
Volume 561.0 Å³ per formula unit, formation energy -105.33 eV per formula unit

### TiH4As2O9
Space group P2_1/c (No. 14), 64 atoms in the conventional cell
Cell: a = 8.749 Å, b = 5.050 Å, c = 16.401 Å, β = 110.06 °
Ti ×4 at 0.7582 0.7570 0.5112; neighbours 6 O at 1.92–1.96 Å
As ×4 at 0.9981 0.2578 0.6079; neighbours 4 O at 1.66–1.71 Å
As ×4 at 0.4671 0.7379 0.5992; neighbours 4 O at 1.67–1.70 Å
H ×4 at 0.4233 0.7672 0.2277; neighbours 1 O at 0.99 Å
H ×4 at 0.1567 0.0796 0.2373; neighbours 1 O at 0.99 Å
H ×4 at 0.2005 0.6106 0.2545; neighbours 1 O at 0.97 Å
H ×4 at 0.6954 0.2894 0.1709; neighbours 1 O at 0.97 Å
O ×4 at 0.1291 0.3720 0.5629; neighbours 1 As at 1.66 Å, 1 Ti at 1.92 Å
O ×4 at 0.9482 0.9407 0.5867; neighbours 1 As at 1.67 Å, 1 Ti at 1.94 Å
O ×4 at 0.8329 0.4491 0.5861; neighbours 1 As at 1.67 Å, 1 Ti at 1.95 Å
O ×4 at 0.0968 0.2527 0.7178; neighbours 1 H at 0.99 Å, 1 As at 1.71 Å
O ×4 at 0.3020 0.9264 0.5569; neighbours 1 As at 1.67 Å, 1 Ti at 1.92 Å
O ×4 at 0.4343 0.4252 0.5644; neighbours 1 As at 1.67 Å, 1 Ti at 1.95 Å
O ×4 at 0.6312 0.8648 0.5834; neighbours 1 As at 1.67 Å, 1 Ti at 1.96 Å
O ×4 at 0.5191 0.7437 0.7089; neighbours 1 H at 0.99 Å, 1 As at 1.70 Å
O ×4 at 0.7394 0.2238 0.7336; neighbours 2 H at 0.97 Å
Volume 170.2 Å³ per formula unit, formation energy -26.62 eV per formula unit